Mg16Al12Bi polymorphs (calculated, from a machine-learned potential, ±7 meV/atom)

1) I-43m, 586.6 Å³ per formula unit, relative energy 16 meV/atom
   Mg: 3 to 7 Mg at 3.03–3.17 Å, 5 to 6 Al at 2.87–3.14 Å, 0 to 1 Bi at 3.14 Å
   Al: 3 Al at 2.76–2.80 Å, 7 Mg at 2.87–3.14 Å, 1 Bi at 3.26 Å
   Bi: 4 Mg at 3.14 Å, 12 Al at 3.26 Å
2) R3m, 585.9 Å³ per formula unit, relative energy 0 meV/atom
   Mg: 3 to 12 Al at 2.85–3.25 Å, 3 to 7 Mg at 3.04–3.21 Å, 0 to 1 Bi at 3.07–3.54 Å
   Al: 3 Al at 2.68–2.83 Å, 6 to 8 Mg at 2.85–3.25 Å, 0 to 1 Bi at 3.16 Å
   Bi: 7 Mg at 3.07–3.54 Å, 6 Al at 3.16 Å


Mg16Al12Br polymorphs (±4 kcal/mol)

A) Cm, 585.7 Å³ per formula unit, energy above the lowest 1.3 kcal/mol
   Mg: 3 to 7 Mg at 2.99–3.50 Å, 4 to 10 Al at 2.84–3.27 Å, 0 to 1 Br at 2.86–3.03 Å
   Al: 3 Al at 2.66–2.84 Å, 5 to 8 Mg at 2.84–3.27 Å
   Br: 5 Mg at 2.86–3.03 Å

B) I-43m, 586.2 Å³ per formula unit, energy above the lowest 0.0 kcal/mol
   Mg: 5 to 6 Al at 2.88–3.08 Å, 3 to 7 Mg at 3.12–3.20 Å, 0 to 1 Br at 2.83 Å
   Al: 3 Al at 2.82 Å, 7 Mg at 2.88–3.08 Å
   Br: 4 Mg at 2.83 Å


Mg16Al12Cl polymorphs

A) P1, 582.4 Å³ per formula unit, relative energy 1.8 kcal/mol
   Mg: 4 to 9 Al at 2.86–3.26 Å, 4 to 8 Mg at 3.02–3.50 Å, 0 to 1 Cl at 2.67–2.91 Å
   Al: 3 Al at 2.65–2.82 Å, 5 to 8 Mg at 2.86–3.26 Å, 0 to 1 Cl at 2.36 Å
   Cl: 1 Al at 2.36 Å, 4 Mg at 2.67–2.91 Å
B) I-43m, 584.5 Å³ per formula unit, relative energy 0.0 kcal/mol
   Mg: 5 to 6 Al at 2.89–3.05 Å, 3 to 7 Mg at 3.16–3.21 Å, 0 to 1 Cl at 2.65 Å
   Al: 3 Al at 2.83–2.85 Å, 7 Mg at 2.89–3.05 Å
   Cl: 4 Mg at 2.65 Å